# Crystal structure (computed, machine-learned potential, ±0.03 eV/atom)

CaPrCrHfO6
Space group F-43m (No. 216), 40 atoms in the conventional cell
Cell: a = 7.881 Å
Ca ×4 at 0.0000 0.5000 0.5000; neighbours 12 O at 2.79 Å
Pr ×4 at 0.5000 0.5000 0.5000; neighbours 12 O at 2.79 Å
Hf ×4 at 0.7500 0.7500 0.7500; neighbours 6 O at 2.02 Å
Cr ×4 at 0.2500 0.2500 0.2500; neighbours 6 O at 1.92 Å
O ×24 at 0.0060 0.2500 0.2500; neighbours 1 Cr at 1.92 Å, 1 Hf at 2.02 Å, 2 Pr at 2.79 Å, 2 Ca at 2.79 Å
Volume 122.4 Å³ per formula unit, formation energy -3.271 eV/atom
Same arrangement of atoms: BaEuDySbO6, EuMnSnWO6, BaEuZrSnO6, BaSrNbWO6